# Crystal structures (computed, machine-learned potential, ±0.05 eV/atom)

### RbCa3
Space group Pm-3m (No. 221), 4 atoms in the conventional cell
Cell: a = 5.866 Å
Rb ×1; neighbours 12 Ca at 4.15 Å
Ca ×3; neighbours 8 Ca at 4.15 Å, 4 Rb at 4.15 Å
Volume 201.9 Å³ per formula unit, formation energy 0.205 eV/atom
Same arrangement of atoms: IrRh3, In3Sb, Tb3Sc, Ag3Cd

---

### Tl2Ge2O7
Space group Fd-3m (No. 227), 88 atoms in the conventional cell
Cell: a = 9.831 Å
Tl ×16; neighbours 8 O at 2.13–2.44 Å
Ge ×16; neighbours 6 O at 1.89 Å
O ×8; neighbours 4 Tl at 2.13 Å
O ×48; neighbours 2 Ge at 1.89 Å, 2 Tl at 2.44 Å
Volume 118.8 Å³ per formula unit, formation energy -1.476 eV/atom
Same arrangement of atoms: Sc2V2O7, Tm2Sn2O7, Tl2Pb2O7, Tb2Sn2O7


# Crystal structure (±0.7 kcal/mol per atom)

Dy2Te3
Space group R-3m (No. 166), 15 atoms in the conventional cell
Cell: a = 4.356 Å, c = 31.096 Å
Dy ×6 at 0.6667 0.3333 0.2300; neighbours 6 Te at 2.96–3.19 Å, 9 Dy at 4.36–4.67 Å
Te ×6 at 0.3333 0.6667 0.3864; neighbours 3 Dy at 2.96 Å
Te ×3 at 0.3333 0.6667 0.1667; neighbours 6 Dy at 3.19 Å
Volume 170.3 Å³ per formula unit, formation energy -182 kcal/mol